Crystal structures (calculated, machine-learned potential, ±0.03 eV per atom)

Na2PdAuF6
Space group Fm-3m (No. 225), 40 atoms in the conventional cell
Cell: a = 8.580 Å
Na ×8 at 0.7500 0.7500 0.7500
Pd ×4 at 0.5000 0.0000 0.5000
Au ×4 at 0.0000 0.0000 0.5000
F ×24 at 0.7439 0.0000 0.5000
Volume 157.9 Å³ per formula unit, formation energy -15.84 eV per formula unit
Same arrangement of atoms: Na2LiTmCl6, Na2HgPdF6, Na2AgMoF6, Na2CuEuCl6

---

Rb2NaAuF6
Space group Fm-3m (No. 225), 40 atoms in the conventional cell
Cell: a = 8.617 Å
Rb ×8 at 0.2500 0.7500 0.2500
Na ×4 at 0.0000 0.0000 0.5000
Au ×4 at 0.5000 0.0000 0.5000
F ×24 at 0.2421 0.5000 0.5000
Volume 160.0 Å³ per formula unit, formation energy -22.09 eV per formula unit
Same arrangement of atoms: K2LiTlF6, Ca2ScVO6, K2AgSbF6, Sr2DyWO6


### Rb2YAuF6
Space group Fm-3m (No. 225), 40 atoms in the conventional cell
Cell: a = 9.156 Å
Rb ×8 at 0.7500 0.7500 0.2500; neighbours 12 F at 3.24 Å
Y ×4 at 0.0000 0.5000 0.0000; neighbours 6 F at 2.14 Å
Au ×4 at 0.5000 0.5000 0.0000
F ×24 at 0.7340 0.0000 0.0000; neighbours 1 Y at 2.14 Å, 4 Rb at 3.24 Å
Volume 191.9 Å³ per formula unit, formation energy -29.27 eV per formula unit

---

### Au3Sb3F22
Space group Pc (No. 7), 112 atoms in the conventional cell
Cell: a = 9.963 Å, b = 10.588 Å, c = 15.281 Å, β = 94.89 °
Sb ×2 at 0.8934 0.6200 0.0346; neighbours 6 F at 1.84–1.94 Å
Sb ×2 at 0.9015 0.8793 0.5343; neighbours 6 F at 1.84–1.95 Å
Sb ×2 at 0.6397 0.1307 0.7303; neighbours 6 F at 1.85–2.09 Å
Sb ×2 at 0.3548 0.8734 0.9409; neighbours 6 F at 1.84–2.03 Å
Sb ×2 at 0.6338 0.3783 0.2344; neighbours 6 F at 1.85–2.08 Å
Sb ×2 at 0.3575 0.3650 0.9313; neighbours 6 F at 1.84–2.06 Å
Au ×2 at 0.9438 0.3848 0.8667; neighbours 4 F at 2.04–2.18 Å
Au ×2 at 0.3681 0.8765 0.6849; neighbours 4 F at 1.92–1.96 Å
Au ×2 at 0.1250 0.1346 0.7330; neighbours 4 F at 2.03–2.14 Å
Au ×2 at 0.1313 0.3684 0.2325; neighbours 4 F at 2.04–2.16 Å
Au ×2 at 0.9415 0.1173 0.3664; neighbours 4 F at 2.04–2.17 Å
Au ×2 at 0.3118 0.3745 0.5969; neighbours 4 F at 1.92–1.99 Å
F ×2 at 0.0646 0.7984 0.7818; neighbours 2 Au at 2.05 Å
F ×2 at 0.4575 0.0329 0.7266; neighbours 1 Au at 1.96 Å, 1 Sb at 2.09 Å
F ×2 at 0.8791 0.7104 0.9238; neighbours 1 Sb at 1.94 Å, 1 Au at 2.14 Å
F ×2 at 0.8009 0.2188 0.7334; neighbours 1 Sb at 1.85 Å
F ×2 at 0.7178 0.5255 0.2766; neighbours 1 Sb at 1.86 Å
F ×2 at 0.6125 0.6872 0.8445; neighbours 1 Sb at 1.85 Å
F ×2 at 0.6386 0.4190 0.1170; neighbours 1 Sb at 1.85 Å
F ×2 at 0.4597 0.5546 0.7301; neighbours 1 Sb at 1.87 Å
F ×2 at 0.3674 0.5359 0.5479; neighbours 1 Au at 1.96 Å, 1 Sb at 2.06 Å
F ×2 at 0.5396 0.7869 0.6872; neighbours 1 Au at 1.95 Å, 1 Sb at 2.08 Å
F ×2 at 0.1989 0.0368 0.1802; neighbours 2 Au at 1.92–2.14 Å
F ×2 at 0.7911 0.7160 0.7314; neighbours 1 Sb at 1.86 Å
F ×2 at 0.9775 0.7341 0.5869; neighbours 1 Sb at 1.87 Å
F ×2 at 0.9200 0.9762 0.6361; neighbours 1 Sb at 1.86 Å
F ×2 at 0.7156 0.9787 0.7719; neighbours 1 Sb at 1.87 Å
F ×2 at 0.5269 0.5713 0.4184; neighbours 1 Sb at 1.84 Å
F ×2 at 0.2797 0.5133 0.8837; neighbours 1 Sb at 1.87 Å
F ×2 at 0.1853 0.3188 0.9601; neighbours 1 Sb at 1.87 Å
F ×2 at 0.0644 0.5674 0.0059; neighbours 1 Sb at 1.88 Å
F ×2 at 0.8316 0.0213 0.4633; neighbours 1 Sb at 1.95 Å, 1 Au at 2.17 Å
F ×2 at 0.2590 0.2177 0.6466; neighbours 2 Au at 1.92–2.14 Å
F ×2 at 0.3402 0.2770 0.8258; neighbours 1 Sb at 1.86 Å
F ×2 at 0.5326 0.9063 0.9261; neighbours 1 Sb at 1.84 Å
F ×2 at 0.0012 0.5500 0.8119; neighbours 2 Au at 2.04 Å
F ×2 at 0.4266 0.2334 0.0017; neighbours 1 Sb at 1.86 Å
F ×2 at 0.8290 0.4774 0.9640; neighbours 1 Sb at 1.93 Å, 1 Au at 2.18 Å
F ×2 at 0.3448 0.2346 0.3432; neighbours 1 Sb at 1.88 Å
F ×2 at 0.0604 0.3033 0.7771; neighbours 2 Au at 2.03–2.06 Å
F ×2 at 0.1847 0.1858 0.4648; neighbours 1 Sb at 1.87 Å
F ×2 at 0.0001 0.9509 0.3146; neighbours 2 Au at 2.04 Å
F ×2 at 0.7191 0.3326 0.5495; neighbours 1 Sb at 1.84 Å
F ×2 at 0.2855 0.0055 0.8703; neighbours 1 Sb at 1.86 Å
F ×2 at 0.0689 0.0669 0.0029; neighbours 1 Sb at 1.86 Å
F ×2 at 0.9708 0.2349 0.5864; neighbours 1 Sb at 1.87 Å
F ×2 at 0.2684 0.7263 0.6518; neighbours 2 Au at 1.92–2.16 Å
F ×2 at 0.8818 0.2134 0.9238; neighbours 1 Sb at 1.95 Å, 1 Au at 2.13 Å
F ×2 at 0.4176 0.7203 0.0137; neighbours 1 Au at 1.99 Å, 1 Sb at 2.03 Å
F ×2 at 0.6042 0.1706 0.8438; neighbours 1 Sb at 1.85 Å
F ×2 at 0.3638 0.0338 0.5444; neighbours 1 Sb at 1.86 Å
F ×2 at 0.5334 0.7330 0.1893; neighbours 1 Sb at 1.87 Å
F ×2 at 0.7274 0.1672 0.0502; neighbours 1 Sb at 1.84 Å
F ×2 at 0.9124 0.4753 0.6367; neighbours 1 Sb at 1.86 Å
F ×2 at 0.2061 0.5394 0.1778; neighbours 2 Au at 1.92–2.15 Å
F ×2 at 0.6419 0.9271 0.1162; neighbours 1 Sb at 1.85 Å
Volume 401.5 Å³ per formula unit, formation energy -51.17 eV per formula unit

---

### AuXe4Sb4F22
Space group P-1 (No. 2), 62 atoms in the conventional cell
Cell: a = 7.890 Å, b = 9.073 Å, c = 17.132 Å, α = 100.10 °, β = 92.77 °, γ = 94.59 °
Sb ×2 at 0.7847 0.2975 0.4156; neighbours 6 F at 1.85–2.04 Å
Sb ×2 at 0.6977 0.8444 0.9151; neighbours 6 F at 1.85–2.06 Å
Sb ×2 at 0.8981 0.3844 0.1260; neighbours 6 F at 1.85–2.00 Å
Sb ×2 at 0.6481 0.9513 0.6381; neighbours 6 F at 1.85–2.02 Å
Au ×2 at 0.6006 0.7115 0.2583; neighbours 4 Xe at 2.72–2.74 Å
Xe ×2 at 0.6361 0.3155 0.8654; neighbours 1 Au at 2.72 Å
Xe ×2 at 0.8480 0.7381 0.3771; neighbours 1 Au at 2.72 Å
Xe ×2 at 0.8169 0.8771 0.1802; neighbours 1 Au at 2.73 Å
Xe ×2 at 0.3775 0.5519 0.3366; neighbours 1 Au at 2.74 Å
F ×2 at 0.8338 0.1108 0.3621; neighbours 1 Sb at 1.86 Å
F ×2 at 0.6936 0.4662 0.4703; neighbours 1 Sb at 1.86 Å
F ×2 at 0.5142 0.9801 0.7258; neighbours 1 Sb at 1.87 Å
F ×2 at 0.6001 0.7197 0.9796; neighbours 1 Sb at 1.86 Å
F ×2 at 0.0028 0.3918 0.4183; neighbours 1 Sb at 1.85 Å
F ×2 at 0.2425 0.0905 0.4555; neighbours 1 Sb at 1.85 Å
F ×2 at 0.1840 0.0410 0.9956; neighbours 1 Sb at 1.85 Å
F ×2 at 0.0253 0.4487 0.9166; neighbours 1 Sb at 1.86 Å
F ×2 at 0.8129 0.1016 0.6874; neighbours 1 Sb at 1.86 Å
F ×2 at 0.0318 0.4673 0.2185; neighbours 1 Sb at 1.87 Å
F ×2 at 0.7875 0.2977 0.0289; neighbours 1 Sb at 1.86 Å
F ×2 at 0.8950 0.7082 0.9157; neighbours 2 Sb at 2.00–2.06 Å
F ×2 at 0.7438 0.7947 0.6747; neighbours 1 Sb at 1.85 Å
F ×2 at 0.1794 0.7676 0.4881; neighbours 1 Sb at 1.86 Å
F ×2 at 0.8457 0.2113 0.1663; neighbours 1 Sb at 1.85 Å
F ×2 at 0.8283 0.9492 0.8513; neighbours 1 Sb at 1.86 Å
F ×2 at 0.5403 0.2034 0.4147; neighbours 2 Sb at 2.02–2.04 Å
F ×2 at 0.4813 0.0357 0.0868; neighbours 1 Sb at 1.85 Å
F ×2 at 0.3846 0.2962 0.1737; neighbours 1 Sb at 1.86 Å
F ×2 at 0.2849 0.6470 0.6796; neighbours 1 Sb at 1.86 Å
F ×2 at 0.5212 0.0875 0.5958; neighbours 1 Sb at 1.87 Å
F ×2 at 0.2930 0.5225 0.8362; neighbours 1 Sb at 1.87 Å
Volume 600.6 Å³ per formula unit, formation energy -59.52 eV per formula unit

---

### AuXe4Sb4F22
Space group P4_32_12 (No. 96), 124 atoms in the conventional cell
Cell: a = 9.361 Å, c = 27.507 Å
Sb ×8 at 0.1484 0.2253 0.2381; neighbours 6 F at 1.85–2.02 Å
Sb ×8 at 0.9825 0.4647 0.1367; neighbours 6 F at 1.85–2.05 Å
Au ×4 at 0.4467 0.5533 0.2500; neighbours 4 Xe at 2.68–2.76 Å
Xe ×4 at 0.6489 0.3511 0.2500; neighbours 1 Au at 2.68 Å
Xe ×4 at 0.2402 0.7598 0.2500; neighbours 1 Au at 2.73 Å
Xe ×8 at 0.4417 0.5372 0.3502; neighbours 1 Au at 2.76 Å
F ×8 at 0.9568 0.2585 0.2499; neighbours 1 Sb at 1.85 Å
F ×8 at 0.8699 0.3012 0.1395; neighbours 1 Sb at 1.86 Å
F ×8 at 0.8579 0.5698 0.0983; neighbours 1 Sb at 1.86 Å
F ×8 at 0.1154 0.6129 0.1419; neighbours 1 Sb at 1.87 Å
F ×8 at 0.0884 0.3874 0.0863; neighbours 1 Sb at 1.85 Å
F ×8 at 0.1726 0.1099 0.2924; neighbours 1 Sb at 1.86 Å
F ×8 at 0.1023 0.0729 0.1976; neighbours 1 Sb at 1.86 Å
F ×8 at 0.3374 0.2166 0.2176; neighbours 1 Sb at 1.86 Å
F ×8 at 0.1236 0.3544 0.1799; neighbours 2 Sb at 2.02–2.05 Å
F ×8 at 0.1966 0.3943 0.2711; neighbours 1 Sb at 1.88 Å
F ×8 at 0.9017 0.5252 0.1949; neighbours 1 Sb at 1.86 Å
Volume 602.6 Å³ per formula unit, formation energy -59.48 eV per formula unit

---

### AuXe2Sb2F12
Space group P-1 (No. 2), 17 atoms in the conventional cell
Cell: a = 5.367 Å, b = 7.422 Å, c = 7.959 Å, α = 91.95 °, β = 90.50 °, γ = 99.14 °
Sb ×2 at 0.4664 0.7113 0.7446; neighbours 6 F at 1.86–1.98 Å
Au ×1 at 0.0000 0.0000 0.0000; neighbours 2 F at 2.14 Å
Xe ×2 at 0.9643 0.2126 0.7357
F ×2 at 0.6414 0.8366 0.9466; neighbours 1 Sb at 1.98 Å, 1 Au at 2.14 Å
F ×2 at 0.2926 0.5992 0.5559; neighbours 1 Sb at 1.86 Å
F ×2 at 0.1778 0.6789 0.8786; neighbours 1 Sb at 1.88 Å
F ×2 at 0.5527 0.4939 0.8174; neighbours 1 Sb at 1.86 Å
F ×2 at 0.7746 0.7684 0.6367; neighbours 1 Sb at 1.87 Å
F ×2 at 0.3887 0.9409 0.6942; neighbours 1 Sb at 1.87 Å
Volume 312.8 Å³ per formula unit, formation energy -31.17 eV per formula unit

---

### SrAu2F12
Space group Pm-3m (No. 221), 60 atoms in the conventional cell
Cell: a = 10.156 Å
Sr ×3 at 0.0000 0.5000 0.5000; neighbours 8 F at 2.60 Å
Sr ×1 at 0.5000 0.5000 0.5000
Au ×8 at 0.7506 0.7506 0.7506; neighbours 6 F at 1.86–1.92 Å
F ×24 at 0.6242 0.6242 0.8135; neighbours 1 Au at 1.92 Å, 1 Sr at 2.60 Å
F ×24 at 0.8718 0.8718 0.3143; neighbours 1 Au at 1.86 Å
Volume 261.9 Å³ per formula unit, formation energy -21.19 eV per formula unit